Crystal structures (computed, ±0.05 eV per atom)

### NdHoZn2
Space group Fm-3m (No. 225), 16 atoms in the conventional cell
Cell: a = 7.167 Å
Nd ×4; neighbours 8 Zn at 3.10 Å, 6 Ho at 3.58 Å
Ho ×4; neighbours 8 Zn at 3.10 Å, 6 Nd at 3.58 Å
Zn ×8; neighbours 4 Ho at 3.10 Å, 4 Nd at 3.10 Å
Volume 92.1 Å³ per formula unit, formation energy -1.41 eV per formula unit

---

### Ho3Ni
Space group Pnma (No. 62), 16 atoms in the conventional cell
Cell: a = 6.831 Å, b = 9.419 Å, c = 6.196 Å
Ho ×8; neighbours 3 Ni at 2.75–3.32 Å, 11 Ho at 3.46–3.89 Å
Ho ×4; neighbours 3 Ni at 2.71–3.75 Å, 12 Ho at 3.49–3.89 Å
Ni ×4; neighbours 9 Ho at 2.71–3.75 Å
Volume 99.7 Å³ per formula unit, formation energy -0.97 eV per formula unit

---

Crystal structure (±5 kJ/mol per atom)

Ho4Ni
Space group Fd-3m (No. 227), 40 atoms in the conventional cell, origin choice 2
Cell: a = 10.501 Å
Ho ×32 at 0.2623 0.2623 0.7623
Ni ×8 at 0.3750 0.8750 0.8750
Volume 144.8 Å³ per formula unit, formation energy 125 kJ/mol